Crystal structures (calculated, ±3 kJ/mol per atom)

### CeSe
Space group Fm-3m (No. 225), 8 atoms in the conventional cell
Cell: a = 5.953 Å
Ce ×4 at 0.5000 0.5000 0.0000; neighbours 6 Se at 2.98 Å
Se ×4 at 0.5000 0.0000 0.0000; neighbours 6 Ce at 2.98 Å
Volume 52.7 Å³ per formula unit, formation energy -419 kJ/mol

### CeSe2
Space group P1 (No. 1), 18 atoms in the conventional cell
Cell: a = 7.562 Å, b = 8.701 Å, c = 9.546 Å, α = 104.74 °, β = 95.67 °, γ = 113.69 °
Ce ×1 at 0.6439 0.9212 0.5617; neighbours 8 Se at 2.82–3.35 Å
Ce ×1 at 0.8008 0.8937 0.9717; neighbours 7 Se at 2.86–3.14 Å
Ce ×1 at 0.3542 0.4156 0.5018; neighbours 8 Se at 2.77–3.29 Å
Ce ×1 at 0.0661 0.8860 0.3586; neighbours 8 Se at 2.89–3.41 Å
Ce ×1 at 0.2589 0.5044 0.0915; neighbours 8 Se at 2.88–3.89 Å
Ce ×1 at 0.8745 0.4576 0.7219; neighbours 8 Se at 2.89–3.48 Å
Se ×1 at 0.9831 0.2064 0.5360; neighbours 4 Ce at 2.77–3.20 Å
Se ×1 at 0.0428 0.7110 0.0390; neighbours 4 Ce at 2.97–3.04 Å
Se ×1 at 0.4693 0.1482 0.5383; neighbours 4 Ce at 2.82–3.10 Å
Se ×1 at 0.7666 0.6057 0.4746; neighbours 1 Se at 2.41 Å, 4 Ce at 2.96–3.18 Å
Se ×1 at 0.6586 0.8391 0.2297; neighbours 4 Ce at 2.86–3.09 Å
Se ×1 at 0.4802 0.3154 0.1834; neighbours 1 Se at 2.37 Å, 2 Ce at 2.99–3.29 Å
Se ×1 at 0.9899 0.8415 0.6951; neighbours 1 Se at 2.41 Å, 4 Ce at 3.14–3.41 Å
Se ×1 at 0.1471 0.1817 0.2051; neighbours 1 Se at 2.37 Å, 4 Ce at 2.87–3.16 Å
Se ×1 at 0.8442 0.2088 0.8874; neighbours 4 Ce at 2.94–3.21 Å
Se ×1 at 0.2364 0.6497 0.3926; neighbours 4 Ce at 2.88–2.98 Å
Se ×1 at 0.5000 0.5089 0.8384; neighbours 1 Se at 2.39 Å, 4 Ce at 3.02–3.29 Å
Se ×1 at 0.3837 0.7052 0.7730; neighbours 1 Se at 2.39 Å, 5 Ce at 3.04–3.89 Å
Volume 90.3 Å³ per formula unit, formation energy -499 kJ/mol

### CeSe2
Space group P-1 (No. 2), 3 atoms in the conventional cell
Cell: a = 3.150 Å, b = 3.842 Å, c = 21.991 Å, α = 88.92 °, β = 89.99 °, γ = 88.91 °
Ce ×1 at 0.5000 0.5000 0.5000; neighbours 8 Se at 3.04–3.08 Å
Se ×2 at 1.0000 0.9911 0.5813; neighbours 4 Ce at 3.04–3.08 Å
Volume 266.0 Å³ per formula unit, formation energy -363 kJ/mol


Crystal structures (±0.7 kcal/mol per atom)

CeSe2
Space group P1 (No. 1), 84 atoms in the conventional cell
Cell: a = 10.356 Å, b = 13.584 Å, c = 17.513 Å, α = 85.34 °, β = 87.20 °, γ = 83.22 °
Ce: neighbours 5 to 9 Se at 2.79–3.97 Å
Se: neighbours 2 to 6 Ce at 2.79–3.97 Å, 0 to 2 Se at 2.36–2.75 Å
Volume 87.0 Å³ per formula unit, formation energy −119 kcal/mol

CeSe2
Space group Pbcm (No. 57), 12 atoms in the conventional cell
Cell: a = 7.326 Å, b = 7.887 Å, c = 5.516 Å
Ce ×4 at 0.7547 0.5511 0.2500; neighbours 8 Se at 2.91–3.14 Å
Se ×4 at 0.8814 0.5973 0.7500; neighbours 4 Ce at 2.91–2.93 Å
Se ×4 at 0.4356 0.7500 0.5000; neighbours 2 Se at 2.76 Å, 4 Ce at 3.08–3.14 Å
Volume 79.7 Å³ per formula unit, formation energy −132 kcal/mol

CeSe2
Space group P1 (No. 1), 24 atoms in the conventional cell
Cell: a = 7.237 Å, b = 7.649 Å, c = 13.173 Å, α = 87.83 °, β = 85.91 °, γ = 68.16 °
Ce ×1 at 0.2693 0.6333 0.3791; neighbours 8 Se at 3.00–3.31 Å
Ce ×1 at 0.9439 0.1459 0.1628; neighbours 8 Se at 2.90–3.24 Å
Ce ×1 at 0.6310 0.4472 0.6706; neighbours 8 Se at 2.92–3.34 Å
Ce ×1 at 0.0834 0.7442 0.8828; neighbours 8 Se at 2.96–3.42 Å
Ce ×1 at 0.6848 0.8823 0.4084; neighbours 7 Se at 2.84–3.32 Å
Ce ×1 at 0.6673 0.6901 0.0851; neighbours 9 Se at 2.91–3.99 Å
Ce ×1 at 0.2012 0.1909 0.5680; neighbours 8 Se at 2.84–4.05 Å
Ce ×1 at 0.4043 0.1507 0.8884; neighbours 8 Se at 2.87–3.36 Å
Se ×1 at 0.9462 0.5567 0.5070; neighbours 4 Ce at 2.84–3.34 Å
Se ×1 at 0.0658 0.4291 0.0170; neighbours 4 Ce at 2.93–3.17 Å
Se ×1 at 0.9835 0.0841 0.4063; neighbours 1 Se at 2.43 Å, 4 Ce at 3.04–3.31 Å
Se ×1 at 0.5417 0.5004 0.9090; neighbours 1 Se at 2.42 Å, 4 Ce at 3.14–3.21 Å
Se ×1 at 0.7055 0.5056 0.2843; neighbours 1 Se at 2.39 Å, 4 Ce at 2.91–3.32 Å
Se ×1 at 0.9476 0.7744 0.2294; neighbours 4 Ce at 2.86–3.12 Å
Se ×1 at 0.2373 0.4378 0.7288; neighbours 4 Ce at 2.92–2.99 Å
Se ×1 at 0.0016 0.1740 0.7687; neighbours 1 Se at 2.41 Å, 4 Ce at 2.94–3.42 Å
Se ×1 at 0.2923 0.0096 0.3016; neighbours 1 Se at 2.43 Å, 5 Ce at 3.06–3.99 Å
Se ×1 at 0.4892 0.4085 0.1912; neighbours 1 Se at 2.39 Å, 3 Ce at 3.06–3.16 Å
Se ×1 at 0.7939 0.0126 0.7175; neighbours 1 Se at 2.41 Å, 4 Ce at 3.14–4.05 Å
Se ×1 at 0.6539 0.7294 0.8205; neighbours 1 Se at 2.42 Å, 4 Ce at 3.04–3.49 Å
Se ×1 at 0.5410 0.2704 0.4867; neighbours 4 Ce at 2.87–3.10 Å
Se ×1 at 0.2649 0.9155 0.0247; neighbours 4 Ce at 2.88–2.96 Å
Se ×1 at 0.4029 0.7845 0.5548; neighbours 4 Ce at 2.91–3.00 Å
Se ×1 at 0.7476 0.0226 0.0075; neighbours 4 Ce at 2.87–3.00 Å
Volume 84.4 Å³ per formula unit, formation energy −121 kcal/mol

CeSe2
Space group Cc (No. 9), 96 atoms in the conventional cell
Cell: a = 21.517 Å, b = 14.561 Å, c = 14.269 Å, β = 131.47 °
Ce ×4 at 0.3601 0.7699 0.7352; neighbours 7 Se at 2.87–3.10 Å
Ce ×4 at 0.1399 0.7304 0.0153; neighbours 7 Se at 2.87–3.10 Å
Ce ×4 at 0.1713 0.7367 0.3107; neighbours 7 Se at 2.92–3.11 Å
Ce ×4 at 0.3283 0.7631 0.9675; neighbours 7 Se at 2.91–3.13 Å
Ce ×4 at 0.3050 0.0429 0.6710; neighbours 6 Se at 2.83–3.09 Å
Ce ×4 at 0.1953 0.4573 0.0621; neighbours 6 Se at 2.83–3.09 Å
Ce ×4 at 0.0727 0.2450 0.1826; neighbours 6 Se at 2.82–3.48 Å
Ce ×4 at 0.9270 0.7555 0.0363; neighbours 6 Se at 2.82–3.51 Å
Se ×4 at 0.7913 0.2922 0.2755; neighbours 4 Ce at 2.91–3.05 Å
Se ×4 at 0.7084 0.2081 0.6926; neighbours 4 Ce at 2.91–3.05 Å
Se ×4 at 0.2770 0.6184 0.0537; neighbours 1 Se at 2.39 Å, 3 Ce at 2.98–3.09 Å
Se ×4 at 0.2232 0.8819 0.4994; neighbours 1 Se at 2.39 Å, 3 Ce at 2.98–3.09 Å
Se ×4 at 0.4683 0.2704 0.7551; neighbours 1 Se at 2.38 Å, 3 Ce at 3.04–3.13 Å
Se ×4 at 0.5315 0.7297 0.8177; neighbours 1 Se at 2.38 Å, 3 Ce at 3.04–3.11 Å
Se ×4 at 0.3658 0.0791 0.3697; neighbours 3 Ce at 2.83–3.06 Å
Se ×4 at 0.1331 0.4208 0.6373; neighbours 3 Ce at 2.83–3.06 Å
Se ×4 at 0.4392 0.6563 0.9594; neighbours 3 Ce at 2.82–2.94 Å
Se ×4 at 0.0610 0.8442 0.0814; neighbours 3 Ce at 2.82–2.94 Å
Se ×4 at 0.3133 0.3638 0.0382; neighbours 4 Ce at 2.92–3.09 Å
Se ×4 at 0.1866 0.1364 0.4115; neighbours 4 Ce at 2.93–3.09 Å
Se ×4 at 0.6397 0.0905 0.8608; neighbours 1 Se at 2.39 Å, 3 Ce at 2.98–3.07 Å
Se ×4 at 0.3607 0.9095 0.5814; neighbours 1 Se at 2.39 Å, 3 Ce at 2.98–3.07 Å
Se ×4 at 0.9425 0.3848 0.1848; neighbours 1 Se at 2.38 Å, 3 Ce at 2.95–3.48 Å
Se ×4 at 0.0577 0.6149 0.3015; neighbours 1 Se at 2.38 Å, 3 Ce at 2.95–3.51 Å
Volume 104.7 Å³ per formula unit, formation energy −113 kcal/mol

CeSe2
Space group P6_3/mmc (No. 194), 6 atoms in the conventional cell
Cell: a = 4.172 Å, c = 13.041 Å
Ce ×2 at 0.0000 0.0000 0.0000; neighbours 6 Se at 2.83 Å
Se ×4 at 0.6667 0.3333 0.8856; neighbours 3 Ce at 2.83 Å
Volume 98.3 Å³ per formula unit, formation energy −112 kcal/mol
Same arrangement of atoms: SnO2

CeSe2
Space group Ibam (No. 72), 12 atoms in the conventional cell
Cell: a = 5.824 Å, b = 7.228 Å, c = 7.708 Å
Ce ×4 at 0.5000 0.5000 0.7500; neighbours 8 Se at 2.98–3.10 Å
Se ×8 at 0.1891 0.7241 0.0000; neighbours 4 Ce at 2.98–3.10 Å
Volume 81.1 Å³ per formula unit, formation energy −117 kcal/mol

CeSe2
Space group P1 (No. 1), 72 atoms in the conventional cell
Cell: a = 11.550 Å, b = 14.541 Å, c = 14.800 Å, α = 114.46 °, β = 110.80 °, γ = 94.10 °
Ce: neighbours 6 to 9 Se at 2.76–4.04 Å
Se: neighbours 3 to 5 Ce at 2.76–4.04 Å, 0 to 3 Se at 2.37–2.86 Å
Volume 85.2 Å³ per formula unit, formation energy −120 kcal/mol

CeSe2
Space group Cmc2_1 (No. 36), 24 atoms in the conventional cell
Cell: a = 4.351 Å, b = 20.081 Å, c = 7.506 Å
Ce ×4 at 0.5000 0.3332 0.9196; neighbours 7 Se at 2.90–3.15 Å
Ce ×4 at 0.0000 0.4607 0.4613; neighbours 8 Se at 2.95–3.11 Å
Se ×4 at 0.0000 0.6013 0.6051; neighbours 4 Ce at 2.90–3.02 Å
Se ×4 at 0.5000 0.5329 0.2489; neighbours 5 Ce at 2.98–3.07 Å
Se ×4 at 0.5000 0.2620 0.2930; neighbours 1 Se at 2.41 Å, 3 Ce at 3.05–3.15 Å
Se ×4 at 0.0000 0.1488 0.0081; neighbours 1 Se at 2.41 Å, 3 Ce at 3.11 Å
Volume 82.0 Å³ per formula unit, formation energy −130 kcal/mol